Relaxed crystal structure (computed, ±0.03 eV per atom)

MgHg2Fe4O8
Space group P1 (No. 1), 15 atoms in the conventional cell
Cell: a = 5.616 Å, b = 6.107 Å, c = 6.800 Å, α = 103.51 °, β = 108.63 °, γ = 108.07 °
Mg ×1 at 0.7612 0.5028 0.1870
Fe ×1 at 0.3396 0.5723 0.3500
Fe ×1 at 0.1549 0.9981 0.6339
Fe ×1 at 0.3035 0.5214 0.8307
Fe ×1 at 0.7514 0.4318 0.6824
Hg ×1 at 0.3302 0.9972 0.1609
Hg ×1 at 0.7735 0.0092 0.9192
O ×1 at 0.4909 0.6729 0.1521
O ×1 at 0.1085 0.7502 0.8088
O ×1 at 0.5713 0.3694 0.3640
O ×1 at 0.1374 0.7903 0.3621
O ×1 at 0.9778 0.2222 0.6941
O ×1 at 0.5189 0.6681 0.6758
O ×1 at 0.5392 0.3145 0.8479
O ×1 at 0.9919 0.3047 0.2061
Volume 195.3 Å³ per formula unit, formation energy -20.50 eV per formula unit

Relaxed crystal structures (±0.03 eV/atom)

### Na14Mg4Ti4Si7S5O48
Space group P1 (No. 1), 246 atoms in the conventional cell
Cell: a = 8.877 Å, b = 15.373 Å, c = 21.476 Å, α = 90.20 °, β = 90.17 °, γ = 90.09 °
Na: neighbours 6 to 9 O at 2.27–3.05 Å
Mg: neighbours 6 O at 1.92–2.55 Å
Ti: neighbours 6 O at 1.75–2.38 Å
Si: neighbours 4 O at 1.58–1.71 Å
S: neighbours 4 O at 1.45–1.52 Å
O: neighbours 0 to 1 Si at 1.58–1.71 Å, 0 to 1 Mg at 1.92–2.55 Å, 0 to 4 Na at 2.27–3.05 Å, 0 to 1 S at 1.45–1.52 Å, 0 to 1 Ti at 1.75–2.38 Å
Volume 976.9 Å³ per formula unit, formation energy -2.587 eV/atom

### Mg2LuW3S8
Space group Cm (No. 8), 28 atoms in the conventional cell
Cell: a = 12.078 Å, b = 6.866 Å, c = 7.524 Å, β = 123.41 °
Lu ×2 at 0.5101 0.0000 0.5414; neighbours 6 S at 2.56–2.67 Å
Mg ×2 at 0.5195 0.5000 0.0658; neighbours 6 S at 2.40–2.54 Å
Mg ×2 at 0.3533 0.5000 0.5779; neighbours 4 S at 2.38–2.48 Å
W ×4 at 0.2766 0.8068 0.0288; neighbours 6 S at 2.36–2.65 Å, 2 W at 2.65–2.82 Å
W ×2 at 0.4794 0.0000 0.0192; neighbours 6 S at 2.37–2.61 Å, 2 W at 2.82 Å
S ×2 at 0.7495 0.5000 0.7473; neighbours 3 W at 2.36 Å
S ×4 at 0.5226 0.7445 0.8150; neighbours 2 Mg at 2.48–2.54 Å, 2 W at 2.57–2.59 Å, 1 Lu at 2.64 Å
S ×2 at 0.7730 0.0000 0.8180; neighbours 2 Mg at 2.48–2.50 Å, 2 W at 2.62 Å, 1 Lu at 2.67 Å
S ×2 at 0.2576 0.0000 0.2846; neighbours 1 Mg at 2.40 Å, 2 W at 2.45 Å, 1 Lu at 2.56 Å
S ×4 at 0.5117 0.7576 0.2797; neighbours 2 W at 2.42–2.43 Å, 1 Mg at 2.43 Å, 1 Lu at 2.59 Å
S ×2 at 0.2359 0.5000 0.1990; neighbours 1 Mg at 2.38 Å, 3 W at 2.61–2.65 Å
Volume 260.4 Å³ per formula unit, formation energy -1.153 eV/atom

### K2CuAlF6
Space group Fm-3m (No. 225), 40 atoms in the conventional cell
Cell: a = 8.043 Å
K ×8 at 0.2500 0.2500 0.7500; neighbours 12 F at 2.85 Å
Al ×4 at 0.5000 0.0000 0.5000; neighbours 6 F at 1.80 Å
Cu ×4 at 0.0000 0.0000 0.5000; neighbours 6 F at 2.22 Å
F ×24 at 0.2241 0.0000 0.0000; neighbours 1 Al at 1.80 Å, 1 Cu at 2.22 Å, 4 K at 2.85 Å
Volume 130.1 Å³ per formula unit, formation energy -3.097 eV/atom